Relaxed crystal structures (calculated, from a machine-learned potential, ±1.2 kcal/mol per atom)

### FeZr6Cl15
Space group Im-3m (No. 229), 44 atoms in the conventional cell
Cell: a = 10.131 Å
Zr ×12 at 0.0000 0.0000 0.7589; neighbours 5 Cl at 2.53–2.62 Å
Fe ×2 at 0.5000 0.5000 0.5000
Cl ×24 at 0.2499 0.2499 0.0000; neighbours 2 Zr at 2.53 Å
Cl ×6 at 0.0000 0.0000 0.5000; neighbours 2 Zr at 2.62 Å
Volume 519.9 Å³ per formula unit, formation energy −961 kcal/mol
Same arrangement of atoms: NiTh6Br15, MnTh6Br15, CoTh6Br15, FeTh6Br15

---

### GaCl3
Space group C2/m (No. 12), 16 atoms in the conventional cell
Cell: a = 11.893 Å, b = 6.741 Å, c = 6.960 Å, β = 125.67 °
Ga ×4 at 0.6599 0.0000 0.2311; neighbours 4 Cl at 2.10–2.29 Å
Cl ×4 at 0.0000 0.2597 0.0000; neighbours 2 Ga at 2.29 Å
Cl ×4 at 0.8063 0.5000 0.4341; neighbours 1 Ga at 2.12 Å
Cl ×4 at 0.1764 0.0000 0.8044; neighbours 1 Ga at 2.10 Å
Volume 113.3 Å³ per formula unit, formation energy −125 kcal/mol

---

### Ga3Cl7
Space group Pna2_1 (No. 33), 40 atoms in the conventional cell
Cell: a = 11.593 Å, b = 8.784 Å, c = 10.359 Å
Ga ×4 at 0.3893 0.8552 0.1203
Ga ×4 at 0.6732 0.0735 0.9989; neighbours 4 Cl at 2.15–2.29 Å
Ga ×4 at 0.6122 0.6188 0.7615; neighbours 4 Cl at 2.14–2.30 Å
Cl ×4 at 0.2119 0.9458 0.3371; neighbours 1 Ga at 2.15 Å
Cl ×4 at 0.3407 0.1309 0.6154; neighbours 1 Ga at 2.17 Å
Cl ×4 at 0.4998 0.1989 0.3209; neighbours 1 Ga at 2.15 Å
Cl ×4 at 0.7439 0.7468 0.6356; neighbours 2 Ga at 2.29 Å
Cl ×4 at 0.7885 0.0136 0.4114; neighbours 1 Ga at 2.14 Å
Cl ×4 at 0.4901 0.8301 0.4457; neighbours 1 Ga at 2.15 Å
Cl ×4 at 0.0288 0.0400 0.6323; neighbours 1 Ga at 2.16 Å
Volume 263.7 Å³ per formula unit, formation energy −298 kcal/mol

---

### GaHCl2
Space group C2/c (No. 15), 32 atoms in the conventional cell
Cell: a = 6.120 Å, b = 11.819 Å, c = 9.782 Å, β = 93.70 °
Ga ×8 at 0.3010 0.6305 0.4213; neighbours 1 H at 1.52 Å, 3 Cl at 2.16–2.33 Å
H ×8 at 0.1220 0.5545 0.3576; neighbours 1 Ga at 1.52 Å
Cl ×8 at 0.6512 0.6098 0.4184; neighbours 1 Ga at 2.16 Å
Cl ×8 at 0.2444 0.6811 0.6447; neighbours 2 Ga at 2.31–2.33 Å
Volume 88.3 Å³ per formula unit, formation energy −83 kcal/mol

---

### K2HgGaCl6
Space group Fm-3m (No. 225), 40 atoms in the conventional cell
Cell: a = 10.225 Å
K ×8 at 0.2500 0.2500 0.2500; neighbours 12 Cl at 3.62 Å
Ga ×4 at 0.0000 0.0000 0.5000; neighbours 6 Cl at 2.37 Å
Hg ×4 at 0.0000 0.0000 0.0000; neighbours 6 Cl at 2.74 Å
Cl ×24 at 0.7323 0.0000 0.0000; neighbours 1 Ga at 2.37 Å, 1 Hg at 2.74 Å, 4 K at 3.62 Å
Volume 267.3 Å³ per formula unit, formation energy −336 kcal/mol
Same arrangement of atoms: Sr2YCrO6, Cs2YInBr6, K2CuNdF6, Ca2DyMnO6

---

### Na2HgGaCl6
Space group Fm-3m (No. 225), 40 atoms in the conventional cell
Cell: a = 10.182 Å
Na ×8 at 0.2500 0.2500 0.2500
Ga ×4 at 0.5000 0.0000 0.0000; neighbours 6 Cl at 2.37 Å
Hg ×4 at 0.5000 0.0000 0.5000; neighbours 6 Cl at 2.72 Å
Cl ×24 at 0.2329 0.0000 0.5000; neighbours 1 Ga at 2.37 Å, 1 Hg at 2.72 Å
Volume 263.9 Å³ per formula unit, formation energy −290 kcal/mol
Same arrangement of atoms: Na2AgScCl6